Relaxed crystal structure (computed, from a machine-learned potential, ±0.03 eV per atom)

CaCoLaCrO6
Space group P1 (No. 1), 20 atoms in the conventional cell
Cell: a = 5.343 Å, b = 5.344 Å, c = 7.478 Å, α = 89.88 °, β = 89.88 °, γ = 89.17 °
Ca ×1 at 0.4955 0.7163 0.2499; neighbours 12 O at 2.35–3.15 Å
Ca ×1 at 0.9925 0.2844 0.7495; neighbours 12 O at 2.36–3.14 Å
La ×1 at 0.0050 0.2290 0.2503; neighbours 12 O at 2.41–3.02 Å
La ×1 at 0.5025 0.7704 0.7506; neighbours 12 O at 2.40–3.03 Å
Cr ×1 at 0.5002 0.2498 0.5001; neighbours 6 O at 1.88–1.95 Å
Cr ×1 at 0.0005 0.7499 0.0005; neighbours 6 O at 1.89–1.95 Å
Co ×1 at 0.5006 0.2480 0.9997; neighbours 6 O at 1.91–1.92 Å
Co ×1 at 0.0001 0.7518 0.4994; neighbours 6 O at 1.90–1.92 Å
O ×1 at 0.0545 0.7419 0.7507; neighbours 1 Cr at 1.89 Å, 1 Co at 1.90 Å, 2 La at 2.40–2.95 Å, 2 Ca at 2.47–2.91 Å
O ×1 at 0.2216 0.4719 0.0267; neighbours 1 Cr at 1.89 Å, 1 Co at 1.91 Å, 2 La at 2.42–3.02 Å, 2 Ca at 2.59–2.62 Å
O ×1 at 0.2229 0.4722 0.4727; neighbours 1 Cr at 1.90 Å, 1 Co at 1.91 Å, 2 La at 2.42–3.03 Å, 2 Ca at 2.58–2.61 Å
O ×1 at 0.2851 0.9676 0.0379; neighbours 1 Co at 1.92 Å, 1 Cr at 1.95 Å, 2 Ca at 2.35–3.14 Å, 2 La at 2.58–2.65 Å
O ×1 at 0.2830 0.9648 0.4633; neighbours 1 Co at 1.92 Å, 1 Cr at 1.95 Å, 2 Ca at 2.36–3.14 Å, 2 La at 2.58–2.65 Å
O ×1 at 0.4326 0.2396 0.7491; neighbours 1 Cr at 1.90 Å, 1 Co at 1.91 Å, 2 Ca at 2.36–3.00 Å, 2 La at 2.53–2.87 Å
O ×1 at 0.5551 0.2633 0.2514; neighbours 1 Cr at 1.88 Å, 1 Co at 1.91 Å, 2 La at 2.41–2.95 Å, 2 Ca at 2.44–2.95 Å
O ×1 at 0.7242 0.5303 0.5291; neighbours 1 Co at 1.92 Å, 1 Cr at 1.94 Å, 2 La at 2.40–3.02 Å, 2 Ca at 2.54–2.61 Å
O ×1 at 0.7222 0.5241 0.9700; neighbours 1 Co at 1.92 Å, 1 Cr at 1.94 Å, 2 La at 2.40–3.02 Å, 2 Ca at 2.53–2.62 Å
O ×1 at 0.7826 0.0358 0.5344; neighbours 1 Cr at 1.90 Å, 1 Co at 1.92 Å, 2 Ca at 2.38–3.15 Å, 2 La at 2.63–2.65 Å
O ×1 at 0.7863 0.0332 0.9662; neighbours 1 Cr at 1.90 Å, 1 Co at 1.91 Å, 2 Ca at 2.38–3.14 Å, 2 La at 2.64 Å
O ×1 at 0.9331 0.7556 0.2486; neighbours 1 Cr at 1.89 Å, 1 Co at 1.91 Å, 2 Ca at 2.35–3.01 Å, 2 La at 2.56–2.84 Å
Volume 106.7 Å³ per formula unit, formation energy -25.89 eV per formula unit